Relaxed crystal structure (computed, machine-learned potential, ±0.05 eV per atom)

### WPd3
Space group I4/mmm (No. 139), 8 atoms in the conventional cell
Cell: a = 3.830 Å, c = 7.898 Å
Pd ×4 at 0.0000 0.5000 0.2500; neighbours 8 Pd at 2.71–2.75 Å, 4 W at 2.75 Å
Pd ×2 at 0.5000 0.5000 0.0000; neighbours 4 W at 2.71 Å, 8 Pd at 2.75 Å
W ×2 at 0.0000 0.0000 0.0000; neighbours 12 Pd at 2.71–2.75 Å, 4 W at 3.83 Å
Volume 57.9 Å³ per formula unit, formation energy -0.27 eV per formula unit
Same arrangement of atoms: PmHo3, PrSm3